P4Se3I2 polymorphs (computed, ±6 kJ/mol)

1) Pnma, 262.1 Å³ per formula unit, energy above the lowest 9.0 kJ/mol; a = 9.644 Å, b = 16.172 Å, c = 6.723 Å
   P (0.510, 0.146, 0.449): 1 P at 2.22 Å, 1 Se at 2.29 Å, 1 I at 2.48 Å
   P (0.376, 0.750, 0.693): 2 P at 2.22 Å, 1 Se at 2.24 Å
   P (0.251, 0.750, 0.228): 3 Se at 2.24–2.27 Å
   Se (0.103, 0.360, 0.739): 2 P at 2.27–2.29 Å
   Se (0.330, 0.250, 0.041): 2 P at 2.24 Å
   I (0.853, 0.962, 0.777): 1 P at 2.48 Å

2) I-42d, 264.1 Å³ per formula unit, energy above the lowest 0.0 kJ/mol; a = 11.859 Å, c = 15.023 Å
   P (0.141, 0.992, 0.277): 1 P at 2.20 Å, 2 Se at 2.24–2.27 Å
   P (0.608, 0.633, 0.868): 1 P at 2.20 Å, 1 Se at 2.27 Å, 1 I at 2.47 Å
   Se (0.500, 0.000, 0.928): 2 P at 2.24 Å
   Se (0.583, 0.366, 0.882): 2 P at 2.27 Å
   I (0.290, 0.642, 0.513): 1 P at 2.47 Å

---

Mixtures of solids and their lowest-energy products at 0 K

SiI4 + BaI2: no products of lower energy found
LiCl + Ni: no products of lower energy found
5 Ga2S3 + 6 Np ⟶ 4 Ga + 6 GaS + 3 Np2S3   -18.75 ± 3 eV
5 TcO2 + 2 Na2O ⟶ Tc + 4 NaTcO3   -1.69 ± 0.4 eV
CF4 + 2 Sn ⟶ C + 2 SnF2   -4.16 ± 0.14 eV
ZnO + Pm2O3: no products of lower energy found
ZnI2 + AlI3: no products of lower energy found
Ce2S3 + Ir: no products of lower energy found
EuBr3 + Cu ⟶ CuBr + EuBr2   -0.66 ± 0.1 eV
RhCl3 + Tm ⟶ Rh + TmCl3   -7.19 ± 0.1 eV

---

Si–I compounds (±3 kJ/mol per atom of the compound)

compound,I per Si,formation energy per Si (kJ/mol),formation energy per I (kJ/mol)
SiI3,3.00,-160,-53
SiI4,4.00,-207,-52

2 SiI3 + I2 -> 2 SiI4: -94 ± 19 kJ/mol, or -47 per I